Relaxed crystal structures (computed, machine-learned potential, ±5 kJ/mol per atom)

MgMnTiV4O12
Space group C2 (No. 5), 38 atoms in the conventional cell
Cell: a = 10.693 Å, b = 9.203 Å, c = 5.490 Å, β = 103.08 °
Mg ×2 at 0.5000 0.0631 0.5000; neighbours 6 O at 2.06–2.16 Å
Ti ×2 at 0.5000 0.3998 0.5000; neighbours 6 O at 1.89–2.13 Å
Mn ×2 at 0.5000 0.5961 0.0000; neighbours 6 O at 2.05–2.28 Å
V ×4 at 0.2908 0.9203 0.9083; neighbours 4 O at 1.70–1.76 Å
V ×4 at 0.2526 0.1182 0.3684; neighbours 5 O at 1.85–2.08 Å
O ×4 at 0.1286 0.9378 0.8510; neighbours 1 V at 1.70 Å, 1 Ti at 2.13 Å, 1 Mn at 2.28 Å
O ×4 at 0.3347 0.7399 0.9324; neighbours 2 V at 1.72–2.04 Å, 1 Mn at 2.17 Å
O ×4 at 0.0911 0.0440 0.3598; neighbours 1 V at 1.85 Å, 1 Ti at 1.91 Å, 1 Mn at 2.05 Å
O ×4 at 0.3466 0.9901 0.6657; neighbours 2 V at 1.70–2.08 Å, 1 Mg at 2.16 Å
O ×4 at 0.3578 0.0090 0.1924; neighbours 2 V at 1.76–1.92 Å, 1 Mg at 2.06 Å
O ×4 at 0.3818 0.2485 0.5140; neighbours 1 V at 1.87 Å, 1 Ti at 1.89 Å, 1 Mg at 2.13 Å
Volume 263.1 Å³ per formula unit, formation energy -4574 kJ/mol

---

Mg14TiSnO16
Space group Pm (No. 6), 32 atoms in the conventional cell
Cell: a = 4.319 Å, b = 8.524 Å, c = 8.563 Å, β = 90.76 °
Mg ×1 at 0.9969 0.5000 0.5044; neighbours 6 O at 1.95–2.18 Å
Mg ×1 at 0.9949 0.0000 0.5002; neighbours 6 O at 2.04–2.16 Å
Mg ×2 at 0.5056 0.7519 0.9974; neighbours 6 O at 2.09–2.23 Å
Mg ×2 at 0.4946 0.7517 0.5011; neighbours 6 O at 2.12–2.16 Å
Mg ×1 at 0.5106 0.5000 0.7415; neighbours 6 O at 2.04–2.17 Å
Mg ×1 at 0.4972 0.0000 0.7463; neighbours 6 O at 2.11–2.17 Å
Mg ×1 at 0.4940 0.5000 0.2629; neighbours 6 O at 2.05–2.47 Å
Mg ×1 at 0.4926 0.0000 0.2522; neighbours 6 O at 2.11–2.17 Å
Mg ×2 at 0.9989 0.7544 0.7442; neighbours 6 O at 2.08–2.17 Å
Mg ×2 at 0.9912 0.7532 0.2577; neighbours 6 O at 2.08–2.23 Å
Ti ×1 at 0.9979 0.0000 0.9998; neighbours 6 O at 2.04–2.24 Å
Sn ×1 at 0.0471 0.5000 0.0077; neighbours 6 O at 1.96–2.38 Å
O ×1 at 0.0082 0.5000 0.7357; neighbours 5 Mg at 1.98–2.17 Å, 1 Sn at 2.33 Å
O ×1 at 0.9985 0.0000 0.7387; neighbours 5 Mg at 2.04–2.17 Å, 1 Ti at 2.24 Å
O ×1 at 0.9699 0.5000 0.2767; neighbours 5 Mg at 1.95–2.27 Å, 1 Sn at 2.33 Å
O ×1 at 0.9918 0.0000 0.2610; neighbours 5 Mg at 2.05–2.17 Å, 1 Ti at 2.24 Å
O ×2 at 0.4974 0.7522 0.7489; neighbours 6 Mg at 2.11–2.17 Å
O ×2 at 0.4905 0.7488 0.2486; neighbours 6 Mg at 2.12–2.16 Å
O ×1 at 0.5952 0.5000 0.9792; neighbours 2 Sn at 1.96–2.38 Å, 4 Mg at 2.06–2.47 Å
O ×1 at 0.4957 0.0000 0.0001; neighbours 4 Mg at 2.12–2.17 Å, 2 Ti at 2.15–2.17 Å
O ×1 at 0.4924 0.5000 0.5028; neighbours 6 Mg at 2.04–2.18 Å
O ×1 at 0.4950 0.0000 0.4986; neighbours 6 Mg at 2.11–2.16 Å
O ×2 at 0.9892 0.7609 0.9974; neighbours 1 Ti at 2.04 Å, 4 Mg at 2.09–2.23 Å, 1 Sn at 2.24 Å
O ×2 at 0.9946 0.7525 0.5010; neighbours 6 Mg at 2.08–2.16 Å
Volume 315.2 Å³ per formula unit, formation energy -8727 kJ/mol

---

CaSn
Space group Cmcm (No. 63), 8 atoms in the conventional cell
Cell: a = 4.787 Å, b = 11.448 Å, c = 4.330 Å
Ca ×4 at 0.5000 0.3652 0.7500; neighbours 7 Sn at 3.21–3.47 Å, 8 Ca at 3.77–4.33 Å
Sn ×4 at 0.5000 0.0848 0.7500; neighbours 2 Sn at 2.91 Å, 7 Ca at 3.21–3.47 Å
Volume 59.3 Å³ per formula unit, formation energy -135 kJ/mol

---

Relaxed crystal structure (±0.9 kcal/mol per atom)

Rb2ThMo3O12
Space group C2/c (No. 15), 72 atoms in the conventional cell
Cell: a = 18.109 Å, b = 12.353 Å, c = 5.353 Å, β = 105.11 °
Rb ×8 at 0.8330 0.3773 0.0711
Th ×4 at 0.0000 0.1234 0.2500
Mo ×4 at 0.0000 0.3483 0.7500
Mo ×8 at 0.3474 0.6050 0.6014
O ×8 at 0.4283 0.5379 0.8518
O ×8 at 0.8937 0.1826 0.4022
O ×8 at 0.0406 0.2660 0.5367
O ×8 at 0.2970 0.6935 0.7394
O ×8 at 0.2831 0.5234 0.3853
O ×8 at 0.9275 0.4299 0.5750
Volume 289.0 Å³ per formula unit, formation energy -1035 kcal/mol